## Crystal structures of Cu2C4NCl5 (computed, ±1.9 kcal/mol)

A) P2_1/c, 250.6 Å³ per formula unit, energy above the lowest 0.0 kcal/mol; a = 7.574 Å, b = 12.636 Å, c = 11.103 Å, β = 109.4 °
   Cu: 2 to 3 Cl at 2.11–2.91 Å, 0 to 1 C at 1.90 Å
   C: 0 to 2 C at 1.21–1.41 Å, 0 to 1 N at 1.24–1.28 Å, 0 to 2 Cl at 1.62–1.72 Å, 0 to 1 Cu at 1.90 Å
   N: 2 C at 1.24–1.28 Å
   Cl: 0 to 3 Cu at 2.11–2.91 Å, 0 to 1 C at 1.62–1.72 Å
B) P-1, 225.9 Å³ per formula unit, energy above the lowest 81.1 kcal/mol; a = 5.949 Å, b = 8.933 Å, c = 17.998 Å, α = 89.9 °, β = 90.0 °, γ = 70.9 °
   Cu: 3 to 5 Cl at 2.22–2.63 Å, 0 to 1 N at 2.01 Å
   C: 1 to 2 C at 1.38–1.41 Å, 0 to 1 Cl at 1.68 Å, 0 to 1 N at 1.32–1.39 Å
   N: 2 C at 1.32–1.39 Å, 1 Cu at 2.01 Å
   Cl: 0 to 2 Cu at 2.22–2.63 Å, 0 to 1 C at 1.68 Å

## Relaxed crystal structures (±3 kJ/mol per atom)

### ReC2NCl4
Space group P-1 (No. 2), 32 atoms in the conventional cell
Cell: a = 6.238 Å, b = 9.186 Å, c = 12.837 Å, α = 83.26 °, β = 88.07 °, γ = 73.32 °
Re ×2 at 0.8157 0.0284 0.0272; neighbours 5 Cl at 2.24–3.07 Å, 1 Re at 2.31 Å
Re ×2 at 0.1498 0.5402 0.5111; neighbours 1 Re at 2.24 Å, 4 Cl at 2.26–2.59 Å
C ×2 at 0.2804 0.4008 0.2033; neighbours 1 N at 1.18 Å
C ×2 at 0.0557 0.4817 0.0394; neighbours 1 C at 1.20 Å, 1 N at 1.31 Å
C ×2 at 0.6084 0.9862 0.3791; neighbours 1 N at 1.18 Å
C ×2 at 0.9359 0.9521 0.4996; neighbours 1 C at 1.35 Å, 1 N at 1.35 Å, 1 Cl at 1.73 Å
N ×2 at 0.1753 0.4410 0.1250; neighbours 2 C at 1.18–1.31 Å
N ×2 at 0.7639 0.9750 0.4326; neighbours 2 C at 1.18–1.35 Å
Cl ×2 at 0.1649 0.6919 0.3592; neighbours 1 Re at 2.28 Å
Cl ×2 at 0.4224 0.3390 0.4614; neighbours 1 Re at 2.26 Å
Cl ×2 at 0.6641 0.2514 0.9254; neighbours 1 Re at 2.27 Å
Cl ×2 at 0.2330 0.4704 0.6847; neighbours 1 Re at 2.28 Å
Cl ×2 at 0.8196 0.1674 0.1613; neighbours 1 Re at 2.27 Å
Cl ×2 at 0.9848 0.7937 0.5926; neighbours 1 C at 1.73 Å, 1 Re at 2.59 Å
Cl ×2 at 0.6764 0.9145 0.9052; neighbours 2 Re at 2.30–3.07 Å
Cl ×2 at 0.8319 0.8221 0.1422; neighbours 1 Re at 2.24 Å
Volume 175.0 Å³ per formula unit, formation energy 57 kJ/mol

### RhC8N4Cl7
Space group P1 (No. 1), 40 atoms in the conventional cell
Cell: a = 6.968 Å, b = 8.504 Å, c = 13.332 Å, α = 86.51 °, β = 78.17 °, γ = 87.31 °
Rh ×1 at 0.2045 0.4917 0.4671; neighbours 6 Cl at 2.25–2.47 Å
Rh ×1 at 0.8111 0.0190 0.0255; neighbours 6 Cl at 2.25–2.48 Å
C ×1 at 0.6630 0.7894 0.5686; neighbours 1 N at 1.34 Å, 1 Cl at 1.70 Å
C ×1 at 0.7381 0.1707 0.3643; neighbours 1 N at 1.18 Å
C ×1 at 0.2809 0.7723 0.1464; neighbours 1 N at 1.18 Å
C ×1 at 0.2998 0.3650 0.9438; neighbours 1 N at 1.34 Å, 1 Cl at 1.70 Å
C ×1 at 0.5586 0.5689 0.7012; neighbours 1 N at 1.19 Å
C ×1 at 0.3816 0.1319 0.3618; neighbours 1 C at 1.31 Å, 1 N at 1.36 Å, 1 Cl at 1.75 Å
C ×1 at 0.6262 0.6622 0.1394; neighbours 1 C at 1.32 Å, 1 N at 1.36 Å, 1 Cl at 1.75 Å
C ×1 at 0.4043 0.1854 0.7981; neighbours 1 N at 1.19 Å
C ×1 at 0.9607 0.5790 0.8255; neighbours 1 N at 1.20 Å
C ×1 at 0.7012 0.5184 0.1250; neighbours 1 N at 1.23 Å, 1 C at 1.32 Å
C ×1 at 0.2809 0.0027 0.3763; neighbours 1 N at 1.22 Å, 1 C at 1.31 Å
C ×1 at 0.0340 0.0265 0.6910; neighbours 1 N at 1.20 Å
C ×1 at 0.1965 0.7787 0.8487; neighbours 1 N at 1.33 Å, 1 Cl at 1.73 Å
C ×1 at 0.9918 0.3450 0.1312; neighbours 1 N at 1.24 Å, 1 Cl at 1.71 Å
C ×1 at 0.0033 0.8459 0.3598; neighbours 1 N at 1.25 Å, 1 Cl at 1.73 Å
C ×1 at 0.8126 0.2256 0.6251; neighbours 1 N at 1.33 Å, 1 Cl at 1.73 Å
N ×1 at 0.5981 0.6803 0.6434; neighbours 2 C at 1.19–1.34 Å
N ×1 at 0.5739 0.1440 0.3643; neighbours 2 C at 1.18–1.36 Å
N ×1 at 0.4371 0.7116 0.1426; neighbours 2 C at 1.18–1.36 Å
N ×1 at 0.3731 0.2761 0.8647; neighbours 2 C at 1.19–1.34 Å
N ×1 at 0.0514 0.6839 0.8467; neighbours 2 C at 1.20–1.33 Å
N ×1 at 0.8397 0.4225 0.1245; neighbours 2 C at 1.23 Å
N ×1 at 0.1493 0.9133 0.3753; neighbours 2 C at 1.22–1.25 Å
N ×1 at 0.9569 0.1321 0.6484; neighbours 2 C at 1.20–1.33 Å
Cl ×1 at 0.0032 0.6428 0.3637; neighbours 1 C at 1.73 Å, 1 Rh at 2.43 Å
Cl ×1 at 0.8887 0.3862 0.5436; neighbours 1 C at 1.73 Å, 1 Rh at 2.42 Å
Cl ×1 at 0.1296 0.9252 0.9349; neighbours 1 C at 1.73 Å, 1 Rh at 2.42 Å
Cl ×1 at 0.0127 0.1436 0.1270; neighbours 1 C at 1.71 Å, 1 Rh at 2.45 Å
Cl ×1 at 0.1434 0.6776 0.5847; neighbours 1 Rh at 2.26 Å
Cl ×1 at 0.2643 0.3076 0.3271; neighbours 1 C at 1.75 Å, 1 Rh at 2.47 Å
Cl ×1 at 0.7780 0.8077 0.1639; neighbours 1 C at 1.75 Å, 1 Rh at 2.48 Å
Cl ×1 at 0.8489 0.2261 0.9103; neighbours 1 Rh at 2.25 Å
Cl ×1 at 0.4874 0.6110 0.3905; neighbours 1 Rh at 2.28 Å
Cl ×1 at 0.3649 0.3352 0.5678; neighbours 1 Rh at 2.25 Å
Cl ×1 at 0.6465 0.8918 0.9271; neighbours 1 Rh at 2.26 Å
Cl ×1 at 0.5267 0.1327 0.1105; neighbours 1 Rh at 2.28 Å
Cl ×1 at 0.5227 0.9576 0.5925; neighbours 1 C at 1.70 Å
Cl ×1 at 0.4543 0.5129 0.9476; neighbours 1 C at 1.70 Å
Volume 385.7 Å³ per formula unit, formation energy 1481 kJ/mol

### C2NS2Cl3
Space group P2_12_12_1 (No. 19), 32 atoms in the conventional cell
Cell: a = 5.775 Å, b = 10.218 Å, c = 11.043 Å
C ×4 at 0.8016 0.4941 0.1775; neighbours 1 C at 1.42 Å, 1 S at 1.67 Å, 1 Cl at 1.68 Å
C ×4 at 0.6597 0.5802 0.1099; neighbours 1 N at 1.31 Å, 1 C at 1.42 Å, 1 Cl at 1.70 Å
S ×4 at 0.5538 0.8746 0.4361; neighbours 1 N at 1.61 Å, 1 S at 2.03 Å
S ×4 at 0.7207 0.3370 0.1737; neighbours 1 C at 1.67 Å, 1 S at 2.03 Å
N ×4 at 0.5179 0.0302 0.4471; neighbours 1 C at 1.31 Å, 1 S at 1.61 Å
Cl ×4 at 0.7847 0.2566 0.6015; neighbours 1 C at 1.70 Å
Cl ×4 at 0.5104 0.0894 0.0981
Cl ×4 at 0.9591 0.0379 0.2460; neighbours 1 C at 1.68 Å
Volume 162.9 Å³ per formula unit, formation energy 32 kJ/mol

### C6N6S3Cl2
Space group P2_1/c (No. 14), 68 atoms in the conventional cell
Cell: a = 6.837 Å, b = 15.341 Å, c = 11.686 Å, β = 108.71 °
C ×4 at 0.1546 0.7568 0.3852; neighbours 1 N at 1.28 Å, 1 C at 1.46 Å, 1 Cl at 1.72 Å
C ×4 at 0.6849 0.8777 0.3119; neighbours 2 N at 1.32–1.36 Å, 1 C at 1.44 Å
C ×4 at 0.9699 0.8099 0.3332; neighbours 1 N at 1.31 Å, 1 C at 1.46 Å, 1 S at 1.72 Å
C ×4 at 0.5187 0.9095 0.3504; neighbours 1 N at 1.16 Å, 1 C at 1.44 Å
C ×4 at 0.7108 0.6190 0.2730; neighbours 1 N at 1.28 Å, 1 C at 1.42 Å, 1 Cl at 1.76 Å
C ×4 at 0.8257 0.6328 0.1927; neighbours 1 C at 1.42 Å, 1 S at 1.58 Å
S ×4 at 0.4589 0.6660 0.3790; neighbours 2 N at 1.65 Å
S ×4 at 0.8923 0.8471 0.1869; neighbours 1 N at 1.64 Å, 1 C at 1.72 Å
S ×4 at 0.9678 0.5690 0.1489; neighbours 1 N at 1.48 Å, 1 C at 1.58 Å
N ×4 at 0.2603 0.7323 0.3186; neighbours 1 C at 1.28 Å, 1 S at 1.66 Å
N ×4 at 0.6848 0.8928 0.2009; neighbours 1 C at 1.32 Å, 1 S at 1.64 Å
N ×4 at 0.8404 0.8314 0.3903; neighbours 2 C at 1.31–1.36 Å
N ×4 at 0.3816 0.9330 0.3801; neighbours 1 C at 1.16 Å
N ×4 at 0.5535 0.6672 0.2653; neighbours 1 C at 1.28 Å, 1 S at 1.65 Å
N ×4 at 0.1484 0.5622 0.1053; neighbours 1 S at 1.48 Å
Cl ×4 at 0.2135 0.7303 0.5354; neighbours 1 C at 1.72 Å
Cl ×4 at 0.8088 0.5456 0.3940; neighbours 1 C at 1.76 Å
Volume 290.2 Å³ per formula unit, formation energy 1038 kJ/mol

### C2N3SCl3
Space group P2_1/c (No. 14), 36 atoms in the conventional cell
Cell: a = 11.781 Å, b = 7.428 Å, c = 7.482 Å, β = 97.00 °
C ×4 at 0.8428 0.9738 0.3518; neighbours 2 N at 1.32 Å, 1 Cl at 1.71 Å
C ×4 at 0.7578 0.2389 0.4007; neighbours 2 N at 1.32 Å, 1 Cl at 1.71 Å
S ×4 at 0.6538 0.9610 0.4686; neighbours 2 N at 1.61 Å, 1 Cl at 2.13 Å
N ×4 at 0.7705 0.6319 0.9243; neighbours 1 C at 1.32 Å, 1 S at 1.61 Å
N ×4 at 0.6719 0.1758 0.4799; neighbours 1 C at 1.32 Å, 1 S at 1.61 Å
N ×4 at 0.1609 0.6514 0.1726; neighbours 2 C at 1.33 Å
Cl ×4 at 0.2305 0.5311 0.5998; neighbours 1 C at 1.71 Å
Cl ×4 at 0.5463 0.9293 0.2208; neighbours 1 S at 2.13 Å
Cl ×4 at 0.0406 0.3669 0.2133; neighbours 1 C at 1.71 Å
Volume 162.5 Å³ per formula unit, formation energy 147 kJ/mol

### CN3S2Cl3
Space group P-1 (No. 2), 36 atoms in the conventional cell
Cell: a = 7.091 Å, b = 8.965 Å, c = 11.006 Å, α = 84.85 °, β = 79.12 °, γ = 77.35 °
C ×2 at 0.7496 0.3224 0.6277; neighbours 2 N at 1.32 Å, 1 Cl at 1.72 Å
C ×2 at 0.7370 0.9051 0.1757; neighbours 2 N at 1.32 Å, 1 Cl at 1.72 Å
S ×2 at 0.8155 0.5901 0.6348; neighbours 2 N at 1.61 Å, 1 Cl at 2.09 Å
S ×2 at 0.0255 0.3406 0.8883; neighbours 2 N at 1.60 Å, 1 Cl at 2.14 Å
S ×2 at 0.5132 0.4833 0.7917; neighbours 2 N at 1.60–1.61 Å, 1 Cl at 2.12 Å
S ×2 at 0.6861 0.8047 0.9771; neighbours 2 N at 1.61 Å, 1 Cl at 2.09 Å
N ×2 at 0.8853 0.7972 0.2025; neighbours 1 C at 1.32 Å, 1 S at 1.60 Å
N ×2 at 0.3582 0.0707 0.9184; neighbours 1 C at 1.32 Å, 1 S at 1.62 Å
N ×2 at 0.3334 0.4063 0.2350; neighbours 2 S at 1.60 Å
N ×2 at 0.1424 0.5772 0.4205; neighbours 1 C at 1.32 Å, 1 S at 1.62 Å
N ×2 at 0.8273 0.6502 0.0203; neighbours 2 S at 1.60 Å
N ×2 at 0.5970 0.3284 0.7181; neighbours 1 C at 1.32 Å, 1 S at 1.61 Å
Cl ×2 at 0.7214 0.4138 0.3021; neighbours 1 S at 2.12 Å
Cl ×2 at 0.8589 0.9039 0.8299; neighbours 1 S at 2.09 Å
Cl ×2 at 0.7830 0.2604 1.0000; neighbours 1 S at 2.14 Å
Cl ×2 at 0.3549 0.9635 0.7123; neighbours 1 C at 1.72 Å
Cl ×2 at 0.3444 0.2741 0.4909; neighbours 1 S at 2.09 Å
Cl ×2 at 0.8278 0.1472 0.5618; neighbours 1 C at 1.72 Å
Volume 167.4 Å³ per formula unit, formation energy 219 kJ/mol

### C9Sb2N3Cl9
Space group Pc (No. 7), 46 atoms in the conventional cell
Cell: a = 10.376 Å, b = 7.660 Å, c = 14.555 Å, β = 112.06 °
Sb ×2 at 0.9870 0.2919 0.5333; neighbours 3 Cl at 2.33–2.37 Å
Sb ×2 at 0.7184 0.2275 0.1629; neighbours 4 Cl at 2.32–2.42 Å
C ×2 at 0.4396 0.3319 0.4520; neighbours 1 C at 1.20 Å, 1 N at 1.31 Å
C ×2 at 0.4481 0.4128 0.3835; neighbours 1 C at 1.20 Å, 1 Cl at 1.62 Å
C ×2 at 0.4210 0.1863 0.5994; neighbours 1 N at 1.18 Å
C ×2 at 0.0134 0.1470 0.8727; neighbours 1 C at 1.20 Å, 1 Cl at 1.62 Å
C ×2 at 0.9108 0.2323 0.8297; neighbours 1 C at 1.20 Å, 1 N at 1.31 Å
C ×2 at 0.7404 0.4582 0.7385; neighbours 1 N at 1.17 Å
C ×2 at 0.3047 0.0204 0.2409; neighbours 2 C at 1.32–1.56 Å, 1 N at 1.38 Å
C ×2 at 0.2372 0.1902 0.1844; neighbours 1 N at 1.28 Å, 1 C at 1.56 Å
C ×2 at 0.4001 0.9579 0.3222; neighbours 1 C at 1.32 Å
N ×2 at 0.4301 0.2526 0.5290; neighbours 2 C at 1.18–1.31 Å
N ×2 at 0.8150 0.3454 0.7811; neighbours 2 C at 1.17–1.31 Å
N ×2 at 0.1885 0.0380 0.1553; neighbours 2 C at 1.28–1.38 Å
Cl ×2 at 0.1337 0.4707 0.4856; neighbours 1 Sb at 2.34 Å
Cl ×2 at 0.0970 0.3538 0.7014; neighbours 1 Sb at 2.33 Å
Cl ×2 at 0.1583 0.9558 0.4292; neighbours 1 C at 1.62 Å
Cl ×2 at 0.4615 0.5259 0.2933; neighbours 1 C at 1.62 Å
Cl ×2 at 0.6800 0.1230 0.3000; neighbours 1 Sb at 2.32 Å
Cl ×2 at 0.4767 0.2780 0.0673; neighbours 1 Sb at 2.40 Å
Cl ×2 at 0.7352 0.0427 0.5875; neighbours 1 Sb at 2.38 Å
Cl ×2 at 0.8078 0.4980 0.0040; neighbours 1 Sb at 2.37 Å
Cl ×2 at 0.9673 0.2487 0.2526; neighbours 1 Sb at 2.42 Å
Volume 536.1 Å³ per formula unit, formation energy 1131 kJ/mol

### CSbNCl8
Space group P2_1/c (No. 14), 88 atoms in the conventional cell
Cell: a = 10.031 Å, b = 11.595 Å, c = 20.985 Å, β = 106.83 °
Sb ×4 at 0.3894 0.1470 0.1657; neighbours 5 Cl at 2.27–2.35 Å
Sb ×4 at 0.9634 0.6131 0.1193; neighbours 6 Cl at 2.30–2.51 Å
C ×4 at 0.5639 0.3226 0.9224; neighbours 1 N at 1.25 Å, 2 Cl at 1.72 Å
C ×4 at 0.8823 0.1036 0.1095; neighbours 1 N at 1.25 Å, 2 Cl at 1.72 Å
N ×4 at 0.5880 0.2457 0.8856; neighbours 1 C at 1.25 Å
N ×4 at 0.8517 0.0518 0.1555; neighbours 1 C at 1.25 Å
Cl ×4 at 0.3132 0.2385 0.2443; neighbours 1 Sb at 2.27 Å
Cl ×4 at 0.2848 0.2181 0.0612; neighbours 1 Sb at 2.29 Å
Cl ×4 at 0.5529 0.0065 0.2061; neighbours 1 Sb at 2.29 Å
Cl ×4 at 0.5264 0.9873 0.0490; neighbours 1 Cl at 1.99 Å
Cl ×4 at 0.5737 0.2779 0.1754; neighbours 1 Sb at 2.35 Å
Cl ×4 at 0.2176 0.0047 0.1476; neighbours 1 Sb at 2.34 Å
Cl ×4 at 0.7897 0.7701 0.1162; neighbours 1 Sb at 2.51 Å
Cl ×4 at 0.1617 0.5012 0.1504; neighbours 1 Sb at 2.31 Å
Cl ×4 at 0.0565 0.7340 0.0551; neighbours 1 Sb at 2.32 Å
Cl ×4 at 0.8646 0.5129 0.1904; neighbours 1 Sb at 2.33 Å
Cl ×4 at 0.0319 0.7634 0.2078; neighbours 1 Sb at 2.49 Å
Cl ×4 at 0.8270 0.5186 0.0268; neighbours 1 Sb at 2.30 Å
Cl ×4 at 0.5785 0.2980 0.0050; neighbours 1 C at 1.72 Å
Cl ×4 at 0.5131 0.4589 0.8930; neighbours 1 C at 1.72 Å
Cl ×4 at 0.9468 0.2419 0.1191; neighbours 1 C at 1.72 Å
Cl ×4 at 0.8618 0.0409 0.0330; neighbours 1 C at 1.72 Å
Volume 292.0 Å³ per formula unit, formation energy -253 kJ/mol

## Mixtures of solids and their lowest-energy products at 0 K

CCl3 + ZrCl4: no products of lower energy found
HfS2 + Th → HfS + ThS   -51 ± 8 kcal/mol
Cr2Te3 + CaTe: no products of lower energy found
2 As2S3 + 3 W → 4 As + 3 WS2   -144 ± 10 kcal/mol
TlF3 + SrF2: no products of lower energy found
IrCl3 + SnCl4: no products of lower energy found

CCl4 + 4 Rb = C + 4 RbCl
Formation energies (kcal/mol): CCl4 -33.9; Rb 0.0; C 0.0; RbCl -104.2.
ΔE = 1×(0.0) + 4×(-104.2) − 1×(-33.9) − 4×(0.0) ≈ -383 ± 4 kcal/mol

Tm2S3 + PtS: no products of lower energy found

Li2Se + Al: no products of lower energy found

CdO + Au2O3: no products of lower energy found

3 La2O3 + 5 Ga2O3 = 2 La3Ga5O12
Formation energies (kcal/mol): La2O3 -428; Ga2O3 -263; La3Ga5O12 -1333.
ΔE = 2×(-1333) − 3×(-428) − 5×(-263) = -67 ± 15 kcal/mol

4 CrN + 3 Hf = 4 Cr + Hf3N4
Formation energies (kcal/mol): CrN -28; Hf 0; Cr 0; Hf3N4 -285.
ΔE = 4×(0) + 1×(-285) − 4×(-28) − 3×(0) = -173 ± 20 kcal/mol

3 HfO2 + 4 Gd = 3 Hf + 2 Gd2O3
Formation energies (kcal/mol): HfO2 -268.22; Gd 0.00; Hf 0.00; Gd2O3 -439.56.
ΔE = 3×(0.00) + 2×(-439.56) − 3×(-268.22) − 4×(0.00) ≈ -74 ± 6 kcal/mol

BaBr2 + PmBr3: no products of lower energy found

## Crystal structures of CNCl (±7 meV/atom)

a) Pmmn, 59.1 Å³ per formula unit, energy above the lowest 273 meV/atom
   C: 1 N at 1.16 Å, 1 Cl at 1.62 Å
   N: 1 C at 1.16 Å
   Cl: 1 C at 1.62 Å

b) C2/c, 50.2 Å³ per formula unit, energy above the lowest 0 meV/atom
   C: 2 N at 1.33 Å, 1 Cl at 1.70 Å
   C: 2 N at 1.33 Å, 1 Cl at 1.71 Å
   N: 2 C at 1.33 Å
   N: 2 C at 1.33 Å
   Cl: 1 C at 1.70 Å
   Cl: 1 C at 1.71 Å

c) P-1, 58.9 Å³ per formula unit, energy above the lowest 273 meV/atom
   C: 1 N at 1.16 Å, 1 Cl at 1.62 Å
   N: 1 C at 1.16 Å
   Cl: 1 C at 1.62 Å

## Mixtures of solids and their lowest-energy products at 0 K

CCl4 + Th ⟶ C + ThCl4   -10.98 ± 0.12 eV
3 NiTe + 2 Er ⟶ 3 Ni + Er2Te3   -6.55 ± 0.3 eV
3 CCl4 + 4 Tb ⟶ 3 C + 4 TbCl3   -37.57 ± 0.4 eV